Crystal structure (computed, ±1.2 kcal/mol per atom)

### CeNi4In
Space group F-43m (No. 216), 24 atoms in the conventional cell
Cell: a = 7.060 Å
Ce ×4 at 0.5000 0.0000 0.5000; neighbours 12 Ni at 2.93 Å, 4 In at 3.06 Å, 12 Ce at 4.99 Å
In ×4 at 0.7500 0.7500 0.2500; neighbours 12 Ni at 2.92 Å, 4 Ce at 3.06 Å
Ni ×16 at 0.1240 0.6240 0.1240; neighbours 6 Ni at 2.48–2.52 Å, 3 In at 2.92 Å, 3 Ce at 2.93 Å
Volume 88.0 Å³ per formula unit, formation energy -59 kcal/mol
Same arrangement of atoms: UNi4Zn, CeNi4Cd

---

Polymorphs of K2CeP2O8 (±7 meV/atom)

A) I4_1/amd, 203.1 Å³ per formula unit, energy above the lowest 29 meV/atom
   K: 8 O at 2.76–3.31 Å
   Ce: 8 O at 2.22–2.48 Å
   P: 4 O at 1.53 Å
   O: 1 P at 1.53 Å, 1 Ce at 2.22–2.48 Å, 2 K at 2.76–3.31 Å
B) P2_1/c, 172.2 Å³ per formula unit, energy above the lowest 0 meV/atom
   K: 10 O at 2.62–3.46 Å
   Ce: 8 O at 2.30–2.43 Å
   P: 4 O at 1.53–1.55 Å
   O: 1 P at 1.53–1.55 Å, 1 Ce at 2.30–2.43 Å, 2 to 3 K at 2.62–3.46 Å